Polymorphs of NaMg6CoO8 (calculated, ±10 kJ/mol)

1) P4/mmm, 149.0 Å³ per formula unit, energy above the lowest 23.7 kJ/mol; a = 4.191 Å, c = 8.484 Å
   Na: 6 O at 2.10–2.24 Å
   Mg: 6 O at 2.01–2.20 Å
   Co: 6 O at 2.04–2.10 Å
   O: 0 to 2 Co at 2.04–2.10 Å, 2 to 6 Mg at 2.01–2.20 Å, 0 to 2 Na at 2.10–2.24 Å

2) P4/mmm, 150.0 Å³ per formula unit, energy above the lowest 0.0 kJ/mol; a = 4.247 Å, c = 8.316 Å
   Na: 6 O at 2.12–2.31 Å
   Mg: 6 O at 2.02–2.14 Å
   Co: 6 O at 1.85–2.12 Å
   O: 0 to 2 Co at 1.85–2.12 Å, 4 to 6 Mg at 2.02–2.14 Å, 0 to 2 Na at 2.12–2.31 Å

---

Polymorphs of NaMg6CrO8

1) P4/mmm, 149.9 Å³ per formula unit, relative energy 6.7 kJ/mol; a = 4.207 Å, c = 8.471 Å
   Na: 6 O at 2.10–2.31 Å
   Mg: 6 O at 2.02–2.22 Å
   Cr: 6 O at 1.92–2.10 Å
   O: 0 to 2 Cr at 1.92–2.10 Å, 4 to 6 Mg at 2.02–2.22 Å, 0 to 2 Na at 2.10–2.31 Å
2) P4/mmm, 148.6 Å³ per formula unit, relative energy 0.0 kJ/mol; a = 4.185 Å, c = 8.484 Å
   Na: 6 O at 2.09–2.24 Å
   Mg: 6 O at 2.00–2.22 Å
   Cr: 6 O at 2.02–2.09 Å
   O: 2 to 6 Mg at 2.00–2.22 Å, 0 to 2 Na at 2.09–2.24 Å, 0 to 2 Cr at 2.02–2.09 Å

---

Polymorphs of NaMg6Ga (±1.2 kcal/mol)

A) Amm2, 179.6 Å³ per formula unit, relative energy 0.0 kcal/mol
   Na: 10 Mg at 3.16–3.20 Å, 2 Ga at 3.19 Å
   Mg: 8 Mg at 3.13–3.21 Å, 2 Ga at 3.15–3.22 Å, 2 Na at 3.17–3.20 Å
   Mg: 8 Mg at 3.10–3.27 Å, 2 Ga at 3.11 Å, 2 Na at 3.16 Å
   Mg: 10 Mg at 3.13–3.22 Å, 2 Na at 3.18 Å
   Mg: 10 Mg at 3.14–3.23 Å, 2 Ga at 3.17 Å
   Ga: 10 Mg at 3.11–3.22 Å, 2 Na at 3.19 Å

B) Amm2, 179.5 Å³ per formula unit, relative energy 0.1 kcal/mol
   Na: 10 Mg at 3.13–3.25 Å, 2 Ga at 3.15 Å
   Mg: 2 Ga at 3.11 Å, 8 Mg at 3.13–3.27 Å, 2 Na at 3.13–3.25 Å
   Mg: 10 Mg at 3.13–3.21 Å, 2 Na at 3.20 Å
   Mg: 8 Mg at 3.13–3.25 Å, 2 Ga at 3.13–3.25 Å, 2 Na at 3.17 Å
   Mg: 10 Mg at 3.14–3.20 Å, 2 Ga at 3.20 Å
   Ga: 10 Mg at 3.11–3.25 Å, 2 Na at 3.15 Å

---

Polymorphs of NaMg6Nb (±7 meV/atom)

A) P-6m2, 174.6 Å³ per formula unit, relative energy 2 meV/atom; a = 6.341 Å, c = 5.013 Å
   Na (0.667, 0.333, 0.000): 12 Mg at 3.12–3.17 Å
   Mg (0.649, 0.824, 0.000): 8 Mg at 3.00–3.34 Å, 2 Nb at 3.05 Å, 2 Na at 3.17 Å
   Mg (0.327, 0.164, 0.500): 8 Mg at 3.11–3.23 Å, 2 Na at 3.12 Å, 2 Nb at 3.17 Å
   Nb (0.333, 0.667, 0.500): 12 Mg at 3.05–3.17 Å
B) P4/mmm, 177.0 Å³ per formula unit, relative energy 0 meV/atom; a = 6.267 Å, c = 4.507 Å
   Na (0.000, 0.000, 0.500): 12 Mg at 3.13–3.27 Å
   Mg (0.500, 0.000, 0.500): 2 Nb at 3.13 Å, 2 Na at 3.13 Å, 8 Mg at 3.16 Å
   Mg (0.267, 0.267, 0.000): 8 Mg at 2.92–3.35 Å, 2 Nb at 3.05 Å, 2 Na at 3.27 Å
   Nb (0.500, 0.500, 0.500): 12 Mg at 3.05–3.13 Å